Relaxed crystal structures (calculated, machine-learned potential, ±5 kJ/mol per atom)

### MnAl2H18P2O18
Space group P-1 (No. 2), 82 atoms in the conventional cell
Cell: a = 6.979 Å, b = 10.135 Å, c = 10.446 Å, α = 107.45 °, β = 90.25 °, γ = 110.08 °
Mn ×2 at 0.3529 0.7299 0.4874; neighbours 6 O at 2.12–2.23 Å
Al ×1 at 0.0000 0.0000 0.0000; neighbours 6 O at 1.89–1.93 Å
Al ×1 at 0.0000 0.5000 0.0000; neighbours 6 O at 1.85–1.96 Å
Al ×2 at 0.5094 0.2509 0.0038; neighbours 6 O at 1.89–1.91 Å
P ×2 at 0.3398 0.9089 0.8195; neighbours 4 O at 1.53–1.55 Å
P ×2 at 0.4048 0.5389 0.1729; neighbours 4 O at 1.53 Å
H ×2 at 0.2517 0.9523 0.1411; neighbours 1 O at 0.98 Å
H ×2 at 0.0443 0.9349 0.2120; neighbours 1 O at 0.98 Å
H ×2 at 0.3252 0.9547 0.3847; neighbours 1 O at 0.97 Å
H ×2 at 0.8087 0.9865 0.3350; neighbours 1 O at 0.98 Å
H ×2 at 0.4011 0.8475 0.2749; neighbours 1 O at 0.97 Å
H ×2 at 0.9948 0.6496 0.2521; neighbours 1 O at 0.97 Å
H ×2 at 0.7432 0.8196 0.2558; neighbours 1 O at 0.98 Å
H ×2 at 0.7752 0.5530 0.1673; neighbours 1 O at 0.98 Å
H ×2 at 0.7630 0.8671 0.4691; neighbours 1 O at 0.98 Å
H ×2 at 0.9343 0.7679 0.7441; neighbours 1 O at 0.97 Å
H ×2 at 0.9660 0.6756 0.5245; neighbours 1 O at 0.99 Å
H ×2 at 0.8223 0.7409 0.9720; neighbours 1 O at 0.97 Å
H ×2 at 0.7601 0.6144 0.6706; neighbours 1 O at 0.98 Å
H ×2 at 0.7428 0.8164 0.5996; neighbours 1 O at 0.98 Å
H ×2 at 0.5692 0.4758 0.3833; neighbours 1 O at 0.98 Å
H ×2 at 0.9181 0.5337 0.4058; neighbours 1 O at 0.97 Å
H ×2 at 0.1443 0.7255 0.9541; neighbours 1 O at 0.96 Å
H ×2 at 0.6087 0.3378 0.2919; neighbours 1 O at 0.99 Å
O ×2 at 0.1325 0.9823 0.1534; neighbours 2 H at 0.98 Å, 1 Al at 1.93 Å
O ×2 at 0.5037 0.9328 0.1181; neighbours 1 P at 1.53 Å, 1 Al at 1.89 Å
O ×2 at 0.3277 0.8546 0.3538; neighbours 2 H at 0.97 Å, 1 Mn at 2.19 Å
O ×2 at 0.8513 0.9012 0.3227; neighbours 2 H at 0.98 Å
O ×2 at 0.2936 0.8743 0.6677; neighbours 1 P at 1.53 Å, 1 Mn at 2.15 Å
O ×2 at 0.9184 0.6128 0.1632; neighbours 2 H at 0.97–0.98 Å, 1 Al at 1.96 Å
O ×2 at 0.1368 0.8887 0.8842; neighbours 1 P at 1.55 Å, 1 Al at 1.89 Å
O ×2 at 0.8429 0.7095 0.6602; neighbours 2 H at 0.97 Å
O ×2 at 0.6828 0.8600 0.5455; neighbours 2 H at 0.98 Å, 1 Mn at 2.20 Å
O ×2 at 0.5139 0.6885 0.1506; neighbours 1 P at 1.53 Å, 1 Al at 1.91 Å
O ×2 at 0.5285 0.4383 0.1223; neighbours 1 P at 1.53 Å, 1 Al at 1.89 Å
O ×2 at 0.0191 0.6339 0.4405; neighbours 2 H at 0.97 Å, 1 Mn at 2.18 Å
O ×2 at 0.4341 0.8014 0.8441; neighbours 1 P at 1.53 Å, 1 Al at 1.90 Å
O ×2 at 0.1864 0.4621 0.0994; neighbours 1 P at 1.53 Å, 1 Al at 1.87 Å
O ×2 at 0.7980 0.3260 0.0021; neighbours 1 H at 0.96 Å, 2 Al at 1.85–1.90 Å
O ×2 at 0.4005 0.5633 0.3253; neighbours 1 P at 1.54 Å, 1 Mn at 2.12 Å
O ×2 at 0.6440 0.4105 0.3847; neighbours 2 H at 0.98–0.99 Å, 1 Mn at 2.23 Å
O ×2 at 0.2216 0.1751 0.0086; neighbours 1 H at 0.97 Å, 2 Al at 1.89 Å
Volume 328.6 Å³ per formula unit, formation energy -6901 kJ/mol

### MnAl2H20P2O16
Space group P1 (No. 1), 82 atoms in the conventional cell
Cell: a = 6.926 Å, b = 10.156 Å, c = 10.418 Å, α = 107.18 °, β = 90.76 °, γ = 109.41 °
Mn: neighbours 6 O at 2.06–2.33 Å
Al: neighbours 6 O at 1.85–2.00 Å
P: neighbours 4 O at 1.53 Å
H: neighbours 0 to 1 O at 0.96–1.00 Å, 0 to 1 H at 0.74 Å
O: neighbours 0 to 1 P at 1.53 Å, 0 to 1 Mn at 2.06–2.33 Å, 0 to 2 H at 0.96–1.00 Å, 0 to 2 Al at 1.85–2.00 Å
Volume 327.7 Å³ per formula unit, formation energy -6172 kJ/mol

* * *

Crystal structures of Al2FeH18P2O18 (±7 meV/atom)

A) P-1, 335.0 Å³ per formula unit, relative energy 33 meV/atom; a = 5.117 Å, b = 6.935 Å, c = 10.616 Å, α = 107.7 °, β = 93.2 °, γ = 108.6 °
   Al: 6 O at 1.85–1.94 Å
   Fe: 6 O at 1.98–2.28 Å
   P: 4 O at 1.51–1.59 Å
   H: 1 O at 0.96–1.00 Å
   O: 0 to 1 P at 1.51–1.59 Å, 0 to 2 Al at 1.85–1.94 Å, 0 to 2 H at 0.96–1.00 Å, 0 to 1 Fe at 1.98–2.28 Å

B) P1, 384.7 Å³ per formula unit, relative energy 286 meV/atom; a = 5.298 Å, b = 6.630 Å, c = 12.031 Å, α = 80.1 °, β = 85.5 °, γ = 67.6 °
   Al: 6 O at 1.83–1.97 Å
   Fe: 2 H at 1.48 Å, 2 O at 1.74 Å
   P: 4 O at 1.50–1.60 Å
   H: 0 to 1 O at 0.97–1.00 Å, 0 to 1 Fe at 1.48 Å
   O: 0 to 1 P at 1.50–1.60 Å, 0 to 2 Al at 1.83–1.97 Å, 0 to 2 H at 0.97–1.00 Å, 0 to 1 Fe at 1.74 Å

C) P-1, 328.7 Å³ per formula unit, relative energy 0 meV/atom; a = 5.214 Å, b = 6.919 Å, c = 10.154 Å, α = 96.8 °, β = 101.5 °, γ = 110.6 °
   Al: 6 O at 1.85–1.97 Å
   Fe: 6 O at 2.10–2.12 Å
   P: 4 O at 1.53 Å
   H: 1 O at 0.96–0.99 Å
   O: 0 to 1 P at 1.53 Å, 0 to 2 Al at 1.85–1.97 Å, 0 to 1 Fe at 2.10–2.12 Å, 0 to 2 H at 0.96–0.99 Å

* * *

Crystal structures of Al2H4Si2O9

a) Cc, 162.6 Å³ per formula unit, relative energy 1 meV/atom
   Al: 6 O at 1.84–2.01 Å
   Si: 4 O at 1.60–1.63 Å
   H: 1 O at 0.96 Å
   O: 0 to 2 Si at 1.60–1.63 Å, 0 to 2 Al at 1.84–2.01 Å, 0 to 1 H at 0.96 Å
b) Cc, 162.2 Å³ per formula unit, relative energy 0 meV/atom
   Al: 6 O at 1.86–1.98 Å
   Si: 4 O at 1.60–1.63 Å
   H: 1 O at 0.96 Å
   O: 0 to 2 Si at 1.60–1.63 Å, 0 to 2 Al at 1.86–1.98 Å, 0 to 1 H at 0.96 Å
c) Cm, 163.5 Å³ per formula unit, relative energy 3 meV/atom
   Al: 6 O at 1.86–1.99 Å
   Si: 4 O at 1.60–1.62 Å
   H: 1 O at 0.96 Å
   O: 0 to 2 Si at 1.60–1.62 Å, 0 to 2 Al at 1.86–1.99 Å, 0 to 1 H at 0.96 Å

* * *

Crystal structures of MnAl2H18P2O18

A) P-1, 333.1 Å³ per formula unit, energy above the lowest 2 meV/atom; a = 5.220 Å, b = 6.914 Å, c = 10.284 Å, α = 97.0 °, β = 101.6 °, γ = 110.5 °
   Mn: 6 O at 2.15–2.18 Å
   Al: 6 O at 1.85–1.97 Å
   P: 4 O at 1.53 Å
   H: 1 O at 0.96–0.99 Å
   O: 0 to 1 P at 1.53 Å, 0 to 2 Al at 1.85–1.97 Å, 0 to 1 Mn at 2.15–2.18 Å, 0 to 2 H at 0.96–0.99 Å

B) P-1, 328.6 Å³ per formula unit, energy above the lowest 0 meV/atom; a = 6.979 Å, b = 10.135 Å, c = 10.446 Å, α = 107.4 °, β = 90.3 °, γ = 110.1 °
   Mn: 6 O at 2.12–2.23 Å
   Al: 6 O at 1.85–1.96 Å
   P: 4 O at 1.53–1.55 Å
   H: 1 O at 0.96–0.99 Å
   O: 0 to 2 H at 0.96–0.99 Å, 0 to 2 Al at 1.85–1.96 Å, 0 to 1 P at 1.53–1.55 Å, 0 to 1 Mn at 2.12–2.23 Å

* * *

Relaxed crystal structures (±0.05 eV per atom)

### Na2Al2H4Si3O12
Space group P1 (No. 1), 92 atoms in the conventional cell
Cell: a = 8.623 Å, b = 9.615 Å, c = 15.510 Å, α = 91.22 °, β = 96.05 °, γ = 115.44 °
Na: neighbours 4 to 7 O at 2.22–3.05 Å, 0 to 2 H at 2.32–2.42 Å
Al: neighbours 4 to 5 O at 1.72–2.04 Å, 0 to 1 H at 1.68–1.75 Å
Si: neighbours 1 to 4 O at 1.56–1.79 Å, 0 to 1 Si at 2.29–2.34 Å, 0 to 2 H at 1.45–1.51 Å
H: neighbours 0 to 1 Si at 1.45–1.51 Å, 0 to 1 Na at 2.32–2.42 Å, 0 to 1 O at 0.96–1.02 Å, 0 to 2 Al at 1.68–1.75 Å
O: neighbours 0 to 2 Si at 1.56–1.79 Å, 0 to 3 Al at 1.72–2.04 Å, 0 to 3 Na at 2.22–3.05 Å, 0 to 2 O at 1.42–1.55 Å, 0 to 1 H at 0.96–1.02 Å
Volume 287.9 Å³ per formula unit, formation energy -43.17 eV per formula unit

---

### CN5S5O3F
Space group P-1 (No. 2), 30 atoms in the conventional cell
Cell: a = 7.030 Å, b = 7.961 Å, c = 8.408 Å, α = 95.86 °, β = 94.38 °, γ = 105.51 °
C ×2 at 0.8922 0.4828 0.8070
S ×2 at 0.9020 0.1742 0.1586
S ×2 at 0.6568 0.1803 0.7566
S ×2 at 0.5055 0.3283 0.3011
S ×2 at 0.8563 0.7887 0.5332
S ×2 at 0.2502 0.2866 0.0010
N ×2 at 0.0825 0.3414 0.1118
N ×2 at 0.0361 0.8564 0.6627
N ×2 at 0.6567 0.6666 0.5786
N ×2 at 0.4406 0.2928 0.1182
N ×2 at 0.7114 0.3799 0.8241
O ×2 at 0.7957 0.0887 0.8067
O ×2 at 0.9715 0.5426 0.2637
O ×2 at 0.5483 0.8976 0.2331
F ×2 at 0.3264 0.8198 0.4294
Volume 224.2 Å³ per formula unit, formation energy -1.54 eV per formula unit

---

### CrN2
Space group P1 (No. 1), 72 atoms in the conventional cell
Cell: a = 5.645 Å, b = 9.046 Å, c = 23.428 Å, α = 98.38 °, β = 91.03 °, γ = 107.78 °
Cr: neighbours 4 to 5 N at 1.63–2.17 Å, 0 to 1 Cr at 2.54–2.60 Å
N: neighbours 2 to 3 Cr at 1.63–2.17 Å, 0 to 1 N at 1.25–1.35 Å
Volume 46.9 Å³ per formula unit, formation energy 1.16 eV per formula unit

---

### Mg3Zn
Space group Fm-3m (No. 225), 16 atoms in the conventional cell
Cell: a = 6.838 Å
Mg ×4 at 0.0000 0.5000 0.0000
Mg ×8 at 0.2500 0.7500 0.7500
Zn ×4 at 0.0000 0.0000 0.0000
Volume 79.9 Å³ per formula unit, formation energy 0.12 eV per formula unit
Same arrangement of atoms: Rb3Tm

* * *

Crystal structures of Al4HSi2O9F3 (±7 meV/atom)

1) P2_1, 170.9 Å³ per formula unit, relative energy 1 meV/atom
   Al: 0 to 2 F at 1.79–1.81 Å, 4 to 6 O at 1.81–1.94 Å
   Si: 4 O at 1.63–1.66 Å
   H: 1 O at 0.96 Å
   O: 0 to 1 Si at 1.63–1.66 Å, 2 Al at 1.81–1.94 Å, 0 to 1 H at 0.96 Å
   F: 2 Al at 1.79–1.81 Å
2) Pc, 170.8 Å³ per formula unit, relative energy 0 meV/atom
   Al: 4 to 5 O at 1.80–1.93 Å, 1 to 2 F at 1.78–1.81 Å
   Si: 4 O at 1.63–1.65 Å
   H: 1 O at 0.96 Å
   O: 0 to 1 Si at 1.63–1.65 Å, 2 Al at 1.80–1.93 Å, 0 to 1 H at 0.96 Å
   F: 2 Al at 1.78–1.81 Å

* * *

Crystal structures of LiAlH4 (±4 kJ/mol)

a) P2_1/c, 65.8 Å³ per formula unit, energy above the lowest 0.0 kJ/mol; a = 4.775 Å, b = 7.736 Å, c = 7.693 Å, β = 112.3 °
   Li (0.076, 0.964, 0.826): 5 H at 1.83–1.97 Å
   Al (0.641, 0.701, 0.931): 4 H at 1.60–1.63 Å
   H (0.676, 0.598, 0.760): 1 Al at 1.61 Å, 1 Li at 1.87 Å
   H (0.859, 0.871, 0.978): 1 Al at 1.63 Å, 2 Li at 1.91–1.97 Å
   H (0.742, 0.581, 0.115): 1 Al at 1.61 Å, 1 Li at 1.83 Å
   H (0.296, 0.763, 0.872): 1 Al at 1.60 Å, 1 Li at 1.83 Å

b) I4_1/a, 52.6 Å³ per formula unit, energy above the lowest 4.4 kJ/mol; a = 4.525 Å, c = 10.280 Å; origin choice 2
   Li (0.000, 0.250, 0.625): 8 H at 2.03–2.20 Å
   Al (0.500, 0.750, 0.625): 4 H at 1.63 Å
   H (0.246, 0.924, 0.543): 1 Al at 1.63 Å, 2 Li at 2.03–2.20 Å

c) Imma, 57.2 Å³ per formula unit, energy above the lowest 11.7 kJ/mol; a = 5.384 Å, b = 6.489 Å, c = 6.545 Å
   Li (0.500, 0.500, 0.000): 6 H at 1.91–2.08 Å
   Al (0.500, 0.750, 0.431): 4 H at 1.62 Å
   H (0.500, 0.546, 0.289): 1 Al at 1.62 Å, 1 Li at 1.91 Å
   H (0.267, 0.750, 0.953): 1 Al at 1.62 Å, 2 Li at 2.08 Å

* * *

Crystal structures of Na3AlH6 (±7 meV/atom)

a) P2_1/c, 110.3 Å³ per formula unit, relative energy 0 meV/atom; a = 5.291 Å, b = 5.480 Å, c = 9.263 Å, β = 124.8 °
   Na: 6 to 8 H at 2.20–2.76 Å
   Al: 6 H at 1.74–1.76 Å
   H: 1 Al at 1.74–1.76 Å, 3 to 4 Na at 2.20–2.76 Å

b) Pbcm, 108.6 Å³ per formula unit, relative energy 13 meV/atom; a = 5.386 Å, b = 9.204 Å, c = 17.523 Å
   Na: 8 to 11 H at 2.19–2.94 Å
   Al: 6 H at 1.73–1.78 Å
   H: 1 Al at 1.73–1.78 Å, 4 to 5 Na at 2.19–2.94 Å